Relaxed crystal structures (calculated, ±0.03 eV/atom)

Li2VP2O8
Space group P2_1/c (No. 14), 26 atoms in the conventional cell
Cell: a = 5.004 Å, b = 7.563 Å, c = 8.650 Å, β = 120.98 °
Li ×4 at 0.9761 0.8724 0.0919
V ×2 at 0.0000 0.0000 0.5000
P ×4 at 0.3449 0.1893 0.3014
O ×4 at 0.7752 0.5631 0.3503
O ×4 at 0.2096 0.3777 0.2401
O ×4 at 0.2905 0.8123 0.5951
O ×4 at 0.2587 0.3600 0.9446
Volume 140.3 Å³ per formula unit, formation energy -2.543 eV/atom

---

Li4V3P8O29
Space group P1 (No. 1), 88 atoms in the conventional cell
Cell: a = 9.569 Å, b = 9.588 Å, c = 14.060 Å, α = 89.06 °, β = 87.36 °, γ = 60.25 °
Li: neighbours 4 O at 1.80–2.37 Å
V: neighbours 6 O at 1.72–2.06 Å
P: neighbours 4 O at 1.45–1.65 Å
O: neighbours 1 to 2 P at 1.45–1.65 Å, 0 to 2 Li at 1.80–2.37 Å, 0 to 1 V at 1.72–2.06 Å
Volume 559.3 Å³ per formula unit, formation energy -2.405 eV/atom

---

Li2VP5O15
Space group P2_1/m (No. 11), 46 atoms in the conventional cell
Cell: a = 5.116 Å, b = 13.853 Å, c = 8.121 Å, β = 99.76 °
Li ×4 at 0.6862 0.1457 0.1540
V ×2 at 0.0000 0.0000 0.5000
P ×4 at 0.5082 0.1435 0.5218
P ×2 at 0.8597 0.7500 0.9856
P ×4 at 0.8549 0.4112 0.8350
O ×4 at 0.0469 0.5116 0.2686
O ×4 at 0.3500 0.8470 0.2926
O ×4 at 0.7754 0.6177 0.4832
O ×4 at 0.2711 0.5621 0.0231
O ×2 at 0.4237 0.2500 0.0905
O ×2 at 0.0604 0.7500 0.8737
O ×4 at 0.6670 0.4158 0.4195
O ×2 at 0.4782 0.7500 0.5449
O ×4 at 0.9061 0.8384 0.1147
Volume 283.6 Å³ per formula unit, formation energy -2.510 eV/atom

---

Li6V3P8O29
Space group P1 (No. 1), 92 atoms in the conventional cell
Cell: a = 9.589 Å, b = 9.591 Å, c = 13.843 Å, α = 88.90 °, β = 89.23 °, γ = 60.55 °
Li: neighbours 3 to 5 O at 1.82–2.49 Å
V: neighbours 6 O at 1.74–2.03 Å
P: neighbours 4 O at 1.47–1.61 Å
O: neighbours 1 to 2 P at 1.47–1.61 Å, 0 to 3 Li at 1.82–2.49 Å, 0 to 1 V at 1.74–2.03 Å
Volume 554.2 Å³ per formula unit, formation energy -2.533 eV/atom